Polymorphs of BaSi (calculated, from a machine-learned potential, ±1.3 kJ/mol)

a) Cmcm, 61.3 Å³ per formula unit, energy above the lowest 0.0 kJ/mol; a = 4.999 Å, b = 11.896 Å, c = 4.126 Å
   Ba (0.000, 0.360, 0.250): 7 Si at 3.38–3.58 Å, 10 Ba at 3.93–5.00 Å
   Si (0.000, 0.059, 0.250): 2 Si at 2.50 Å, 7 Ba at 3.38–3.58 Å
b) C2/m, 61.3 Å³ per formula unit, energy above the lowest 0.0 kJ/mol; a = 11.887 Å, b = 5.002 Å, c = 4.127 Å, β = 90.2 °
   Ba (0.140, 0.500, 0.251): 7 Si at 3.38–3.57 Å, 10 Ba at 3.92–5.00 Å
   Si (0.441, 0.500, 0.249): 2 Si at 2.50 Å, 7 Ba at 3.38–3.57 Å